# OsC4Cl2O4 polymorphs (calculated, ±1.7 kcal/mol)

A) C2/c, 189.9 Å³ per formula unit, energy above the lowest 0.0 kcal/mol
   Os: 4 C at 1.92–1.99 Å, 2 Cl at 2.42 Å
   C: 1 O at 1.13 Å, 1 Os at 1.92 Å
   C: 1 O at 1.13 Å, 1 Os at 1.99 Å
   Cl: 1 Os at 2.42 Å
   O: 1 C at 1.13 Å
   O: 1 C at 1.13 Å
B) P4_2/mnm, 190.2 Å³ per formula unit, energy above the lowest 11.2 kcal/mol
   Os: 4 C at 1.98 Å, 2 Cl at 2.40 Å
   C: 1 O at 1.13 Å, 1 Os at 1.98 Å
   Cl: 1 Os at 2.40 Å
   O: 1 C at 1.13 Å


# Mixtures of solids and their lowest-energy products at 0 K

OsCl4 + 2 Ba -> Os + 2 BaCl2   -15.44 ± 0.14 eV
RuS2 + Dy2S3: no products of lower energy found
TmBr3 + BeBr2: no products of lower energy found